# Relaxed crystal structures (computed, from a machine-learned potential, ±1.2 kcal/mol per atom)

Mg3Mn2Ge3O12
Space group P-1 (No. 2), 80 atoms in the conventional cell
Cell: a = 10.251 Å, b = 10.267 Å, c = 10.319 Å, α = 109.17 °, β = 109.67 °, γ = 109.20 °
Mg ×2 at 0.3798 0.1230 0.7528; neighbours 8 O at 2.19–2.41 Å
Mg ×2 at 0.1277 0.3843 0.2588; neighbours 8 O at 2.24–2.47 Å
Mg ×2 at 0.2403 0.1194 0.3706; neighbours 8 O at 2.13–2.58 Å
Mg ×2 at 0.7519 0.3819 0.1270; neighbours 8 O at 2.20–2.48 Å
Mg ×2 at 0.1270 0.7531 0.3724; neighbours 8 O at 2.14–2.45 Å
Mg ×2 at 0.3703 0.2511 0.1262; neighbours 7 O at 2.11–2.46 Å
Mn ×1 at 0.5000 0.5000 0.5000; neighbours 6 O at 1.88–2.13 Å
Mn ×1 at 0.5000 0.0000 0.5000; neighbours 6 O at 1.91–2.15 Å
Mn ×1 at 0.5000 0.5000 0.0000; neighbours 6 O at 1.90–2.13 Å
Mn ×1 at 0.0000 0.5000 0.5000; neighbours 6 O at 1.91–2.15 Å
Mn ×1 at 0.5000 0.0000 0.0000; neighbours 6 O at 1.90–2.16 Å
Mn ×1 at 0.0000 0.5000 0.0000; neighbours 6 O at 1.88–2.11 Å
Mn ×1 at 0.0000 0.0000 0.5000; neighbours 6 O at 1.89–2.13 Å
Mn ×1 at 0.0000 0.0000 0.0000; neighbours 6 O at 1.90–2.16 Å
Ge ×2 at 0.1236 0.2418 0.8691; neighbours 4 O at 1.73–1.75 Å
Ge ×2 at 0.7441 0.6199 0.3738; neighbours 4 O at 1.73–1.75 Å
Ge ×2 at 0.8802 0.1342 0.2627; neighbours 4 O at 1.75 Å
Ge ×2 at 0.2434 0.8733 0.1161; neighbours 4 O at 1.74–1.76 Å
Ge ×2 at 0.6299 0.3792 0.7604; neighbours 4 O at 1.74 Å
Ge ×2 at 0.6163 0.2520 0.3834; neighbours 4 O at 1.74–1.77 Å
O ×2 at 0.2253 0.1913 0.5810; neighbours 1 Ge at 1.73 Å, 2 Mg at 2.13–2.41 Å, 1 Mn at 2.13 Å
O ×2 at 0.9134 0.6064 0.1372; neighbours 1 Ge at 1.74 Å, 1 Mn at 2.11 Å, 2 Mg at 2.19–2.30 Å
O ×2 at 0.3166 0.0088 0.8853; neighbours 1 Ge at 1.75 Å, 1 Mn at 1.90 Å, 1 Mg at 2.19 Å
O ×2 at 0.2995 0.4079 0.4848; neighbours 1 Ge at 1.74 Å, 1 Mn at 1.88 Å, 2 Mg at 2.28–2.56 Å
O ×2 at 0.2718 0.9163 0.3048; neighbours 1 Ge at 1.74 Å, 2 Mg at 2.14–2.31 Å, 1 Mn at 2.15 Å
O ×2 at 0.4581 0.2840 0.3892; neighbours 1 Ge at 1.77 Å, 1 Mn at 1.95 Å, 2 Mg at 2.21–2.42 Å
O ×2 at 0.9011 0.5839 0.3815; neighbours 1 Ge at 1.75 Å, 1 Mn at 1.92 Å, 2 Mg at 2.27–2.45 Å
O ×2 at 0.3642 0.4625 0.2701; neighbours 1 Ge at 1.74 Å, 1 Mn at 2.13 Å, 2 Mg at 2.23 Å
O ×2 at 0.6014 0.4783 0.1770; neighbours 1 Ge at 1.74 Å, 1 Mn at 1.90 Å, 2 Mg at 2.20–2.46 Å
O ×2 at 0.1042 0.1999 0.0154; neighbours 1 Ge at 1.75 Å, 1 Mn at 1.90 Å, 2 Mg at 2.36–2.47 Å
O ×2 at 0.0393 0.1414 0.2319; neighbours 1 Ge at 1.75 Å, 1 Mn at 2.16 Å, 2 Mg at 2.21–2.24 Å
O ×2 at 0.9144 0.3246 0.2971; neighbours 1 Ge at 1.75 Å, 1 Mn at 1.91 Å, 2 Mg at 2.28–2.36 Å
O ×2 at 0.3856 0.9092 0.5882; neighbours 1 Ge at 1.77 Å, 1 Mn at 1.91 Å, 2 Mg at 2.33 Å
O ×2 at 0.4883 0.1837 0.6123; neighbours 1 Ge at 1.75 Å, 1 Mn at 1.93 Å, 2 Mg at 2.23–2.58 Å
O ×2 at 0.3137 0.2713 0.9171; neighbours 1 Ge at 1.73 Å, 1 Mn at 2.13 Å, 2 Mg at 2.14–2.33 Å
O ×2 at 0.5835 0.3750 0.9075; neighbours 1 Ge at 1.75 Å, 1 Mn at 1.94 Å, 2 Mg at 2.26–2.30 Å
O ×2 at 0.1901 0.6086 0.4604; neighbours 1 Ge at 1.75 Å, 2 Mg at 2.14–2.24 Å, 1 Mn at 2.15 Å
O ×2 at 0.6023 0.1280 0.9234; neighbours 1 Ge at 1.76 Å, 1 Mn at 1.95 Å, 2 Mg at 2.27–2.34 Å
O ×2 at 0.9017 0.3222 0.0350; neighbours 1 Ge at 1.76 Å, 1 Mn at 1.99 Å, 2 Mg at 2.20–2.36 Å
O ×2 at 0.0243 0.9106 0.3238; neighbours 1 Ge at 1.75 Å, 1 Mn at 1.89 Å, 2 Mg at 2.28 Å
O ×2 at 0.1774 0.5847 0.1976; neighbours 1 Ge at 1.75 Å, 1 Mn at 1.88 Å, 2 Mg at 2.30–2.38 Å
O ×2 at 0.1266 0.9146 0.5909; neighbours 1 Ge at 1.76 Å, 1 Mn at 1.95 Å, 2 Mg at 2.28–2.32 Å
O ×2 at 0.2101 0.0294 0.1082; neighbours 1 Ge at 1.76 Å, 1 Mn at 1.93 Å, 2 Mg at 2.23–2.43 Å
O ×2 at 0.4274 0.7776 0.8056; neighbours 1 Ge at 1.74 Å, 2 Mg at 2.11–2.48 Å, 1 Mn at 2.16 Å
Volume 210.0 Å³ per formula unit, formation energy -1071 kcal/mol

---

MgMnGe2O6
Space group C2/c (No. 15), 40 atoms in the conventional cell
Cell: a = 9.679 Å, b = 9.123 Å, c = 5.172 Å, β = 100.20 °
Mg ×4 at 0.5000 0.7724 0.7500; neighbours 6 O at 2.00–2.23 Å
Mn ×4 at 0.5000 0.5932 0.2500; neighbours 6 O at 2.11–2.21 Å
Ge ×8 at 0.6977 0.0932 0.7857; neighbours 4 O at 1.70–1.80 Å
O ×8 at 0.6408 0.9316 0.5961; neighbours 2 Ge at 1.80 Å, 1 Mg at 2.23 Å
O ×8 at 0.6152 0.7639 0.1116; neighbours 1 Ge at 1.70 Å, 1 Mg at 2.00 Å, 1 Mn at 2.11 Å
O ×8 at 0.8796 0.0969 0.8573; neighbours 1 Ge at 1.73 Å, 1 Mg at 2.11 Å, 2 Mn at 2.16–2.21 Å
Volume 112.4 Å³ per formula unit, formation energy -529 kcal/mol

---

MgPr2Mn2Ge2O10
Space group P1 (No. 1), 17 atoms in the conventional cell
Cell: a = 5.926 Å, b = 6.431 Å, c = 6.813 Å, α = 102.77 °, β = 104.57 °, γ = 97.96 °
Pr ×1 at 0.9098 0.7865 0.2486; neighbours 7 O at 2.30–2.68 Å
Pr ×1 at 0.2508 0.3510 0.7553; neighbours 7 O at 2.14–2.94 Å
Mg ×1 at 0.6577 0.2725 0.2804; neighbours 4 O at 1.93–2.00 Å
Mn ×1 at 0.3960 0.8842 0.9327; neighbours 4 O at 1.94–2.15 Å
Mn ×1 at 0.5048 0.9227 0.5032; neighbours 4 O at 1.98–2.16 Å
Ge ×1 at 0.1635 0.3772 0.2685; neighbours 4 O at 1.74–1.77 Å
Ge ×1 at 0.8206 0.6261 0.7334; neighbours 4 O at 1.74–1.77 Å
O ×1 at 0.4114 0.0726 0.7474; neighbours 2 Mn at 1.94–1.98 Å, 1 Pr at 2.14 Å
O ×1 at 0.0911 0.6971 0.9394; neighbours 1 Ge at 1.77 Å, 1 Mn at 2.04 Å, 2 Pr at 2.59–2.72 Å
O ×1 at 0.8116 0.7985 0.5689; neighbours 1 Ge at 1.74 Å, 1 Mn at 2.07 Å, 1 Pr at 2.38 Å
O ×1 at 0.8743 0.3952 0.1444; neighbours 1 Ge at 1.74 Å, 1 Mg at 1.94 Å, 1 Pr at 2.42 Å
O ×1 at 0.8111 0.3640 0.5881; neighbours 1 Ge at 1.74 Å, 1 Mg at 1.98 Å, 1 Pr at 2.59 Å
O ×1 at 0.6075 0.6448 0.8736; neighbours 1 Ge at 1.77 Å, 1 Mn at 2.15 Å, 2 Pr at 2.46–2.60 Å
O ×1 at 0.3625 0.3473 0.1208; neighbours 1 Ge at 1.74 Å, 1 Mg at 2.00 Å, 1 Pr at 2.42 Å
O ×1 at 0.1523 0.1538 0.3794; neighbours 1 Ge at 1.77 Å, 2 Pr at 2.43–2.47 Å
O ×1 at 0.5953 0.9611 0.2380; neighbours 1 Mg at 1.93 Å, 2 Mn at 2.03–2.06 Å, 1 Pr at 2.30 Å
O ×1 at 0.2568 0.6266 0.4649; neighbours 1 Ge at 1.76 Å, 1 Mn at 2.16 Å, 2 Pr at 2.68–2.94 Å
Volume 239.9 Å³ per formula unit, formation energy -1026 kcal/mol

---

MgPr2Mn2Ge2O10
Space group P1 (No. 1), 17 atoms in the conventional cell
Cell: a = 5.708 Å, b = 6.209 Å, c = 6.796 Å, α = 88.68 °, β = 80.75 °, γ = 74.34 °
Pr ×1 at 0.3479 0.8046 0.1750; neighbours 7 O at 2.33–2.52 Å
Pr ×1 at 0.6235 0.2425 0.8147; neighbours 7 O at 2.33–2.52 Å
Mg ×1 at 0.8093 0.7203 0.5309; neighbours 4 O at 1.97–2.00 Å
Mn ×1 at 0.9744 0.5397 0.9999; neighbours 4 O at 2.05–2.21 Å
Mn ×1 at 0.1641 0.3291 0.4687; neighbours 4 O at 2.03–2.09 Å
Ge ×1 at 0.7331 0.1953 0.2650; neighbours 4 O at 1.74–1.78 Å
Ge ×1 at 0.2457 0.8456 0.7178; neighbours 4 O at 1.74–1.78 Å
O ×1 at 0.8946 0.4582 0.7070; neighbours 1 Mg at 2.00 Å, 2 Mn at 2.06–2.21 Å, 1 Pr at 2.33 Å
O ×1 at 0.3078 0.0409 0.8686; neighbours 1 Ge at 1.75 Å, 2 Pr at 2.44–2.52 Å
O ×1 at 0.9397 0.9198 0.6795; neighbours 1 Ge at 1.74 Å, 1 Mg at 1.98 Å, 1 Pr at 2.39 Å
O ×1 at 0.6765 0.9964 0.1137; neighbours 1 Ge at 1.75 Å, 2 Pr at 2.46–2.52 Å
O ×1 at 0.4604 0.7873 0.5000; neighbours 1 Ge at 1.74 Å, 1 Mg at 1.97 Å, 1 Pr at 2.39 Å
O ×1 at 0.2976 0.6060 0.8712; neighbours 1 Ge at 1.78 Å, 1 Mn at 2.05 Å, 2 Pr at 2.50–2.52 Å
O ×1 at 0.6672 0.4387 0.1192; neighbours 1 Ge at 1.78 Å, 1 Mn at 2.06 Å, 2 Pr at 2.49 Å
O ×1 at 0.0405 0.1292 0.2966; neighbours 1 Ge at 1.74 Å, 1 Mn at 2.05 Å, 1 Pr at 2.35 Å
O ×1 at 0.0596 0.6076 0.2911; neighbours 1 Mg at 1.99 Å, 2 Mn at 2.09–2.19 Å, 1 Pr at 2.33 Å
O ×1 at 0.5292 0.2450 0.4884; neighbours 1 Ge at 1.74 Å, 1 Mn at 2.03 Å, 1 Pr at 2.36 Å
Volume 228.8 Å³ per formula unit, formation energy -1043 kcal/mol

---

MgGe7N10
Space group Pc (No. 7), 36 atoms in the conventional cell
Cell: a = 6.947 Å, b = 7.237 Å, c = 10.181 Å, β = 105.03 °
Mg ×2 at 0.9923 0.9207 0.6973; neighbours 4 N at 2.12–2.34 Å
Ge ×2 at 0.5406 0.9775 0.8204; neighbours 4 N at 1.80–1.95 Å, 1 Ge at 2.75 Å
Ge ×2 at 0.3373 0.0210 0.0165; neighbours 4 N at 1.78–1.91 Å, 1 Ge at 2.75 Å
Ge ×2 at 0.1130 0.3955 0.0722; neighbours 4 N at 1.82–1.85 Å
Ge ×2 at 0.6637 0.3548 0.9950; neighbours 4 N at 1.80–1.85 Å
Ge ×2 at 0.8429 0.6166 0.8125; neighbours 4 N at 1.82–1.89 Å
Ge ×2 at 0.3029 0.6220 0.8817; neighbours 4 N at 1.81–1.84 Å
Ge ×2 at 0.4890 0.3641 0.6859; neighbours 4 N at 1.80–1.83 Å
N ×2 at 0.7582 0.8550 0.8040; neighbours 2 Ge at 1.80–1.82 Å, 1 Mg at 2.23 Å
N ×2 at 0.5526 0.1286 0.9698; neighbours 3 Ge at 1.80–1.86 Å
N ×2 at 0.2992 0.8745 0.8563; neighbours 3 Ge at 1.84–1.95 Å, 1 Mg at 2.34 Å
N ×2 at 0.1308 0.1492 0.0414; neighbours 2 Ge at 1.78–1.82 Å, 1 Mg at 2.12 Å
N ×2 at 0.2960 0.5114 0.7214; neighbours 3 Ge at 1.81–1.84 Å
N ×2 at 0.4361 0.1203 0.6693; neighbours 3 Ge at 1.80–1.84 Å
N ×2 at 0.8886 0.3714 0.1371; neighbours 3 Ge at 1.84–1.89 Å, 1 Mg at 2.27 Å
N ×2 at 0.0805 0.5747 0.9400; neighbours 3 Ge at 1.83–1.84 Å
N ×2 at 0.7088 0.4046 0.8272; neighbours 3 Ge at 1.82–1.85 Å
N ×2 at 0.5099 0.5486 0.0213; neighbours 3 Ge at 1.82 Å
Volume 247.1 Å³ per formula unit, formation energy -44 kcal/mol

---

MgGe2N2
Space group P-3m1 (No. 164), 5 atoms in the conventional cell
Cell: a = 3.009 Å, c = 8.590 Å
Mg ×1 at 0.0000 0.0000 0.0000; neighbours 6 N at 2.20 Å
Ge ×2 at 0.6667 0.3333 0.2894; neighbours 3 N at 2.07 Å
N ×2 at 0.6667 0.3333 0.8421; neighbours 3 Ge at 2.07 Å, 3 Mg at 2.20 Å
Volume 67.4 Å³ per formula unit, formation energy -24 kcal/mol

---

Mg4GeN4
Space group P2_1/c (No. 14), 36 atoms in the conventional cell
Cell: a = 5.264 Å, b = 10.393 Å, c = 9.604 Å, β = 120.64 °
Mg ×4 at 0.9155 0.5817 0.6011; neighbours 4 N at 2.01–2.41 Å
Mg ×4 at 0.7936 0.3059 0.6187; neighbours 4 N at 2.05–2.39 Å
Mg ×4 at 0.7932 0.5156 0.0500; neighbours 4 N at 2.03–2.32 Å
Mg ×4 at 0.5305 0.7641 0.7403; neighbours 4 N at 1.99–2.22 Å
Ge ×4 at 0.4776 0.5123 0.7207; neighbours 4 N at 1.83–1.93 Å
N ×4 at 0.5435 0.6281 0.5989; neighbours 1 Ge at 1.83 Å, 3 Mg at 1.99–2.05 Å
N ×4 at 0.1508 0.3994 0.6303; neighbours 1 Ge at 1.89 Å, 4 Mg at 2.05–2.20 Å
N ×4 at 0.2037 0.9055 0.6567; neighbours 1 Ge at 1.85 Å, 4 Mg at 2.03–2.39 Å
N ×4 at 0.6248 0.1193 0.6505; neighbours 1 Ge at 1.93 Å, 5 Mg at 2.13–2.41 Å
Volume 113.0 Å³ per formula unit, formation energy -133 kcal/mol

---

MgGeN2
Space group Pna2_1 (No. 33), 16 atoms in the conventional cell
Cell: a = 5.485 Å, b = 6.590 Å, c = 5.158 Å
Mg ×4 at 0.0847 0.8766 0.9996; neighbours 4 N at 2.07–2.10 Å
Ge ×4 at 0.5735 0.1258 0.0075; neighbours 4 N at 1.84–1.87 Å
N ×4 at 0.1007 0.8559 0.4060; neighbours 2 Ge at 1.87 Å, 2 Mg at 2.09 Å
N ×4 at 0.0598 0.3935 0.3669; neighbours 2 Ge at 1.84–1.86 Å, 2 Mg at 2.07 Å
Volume 46.6 Å³ per formula unit, formation energy -67 kcal/mol